Crystal structures (calculated, ±3 kJ/mol per atom)

### CrO3
Space group Pnma (No. 62), 16 atoms in the conventional cell
Cell: a = 5.585 Å, b = 7.886 Å, c = 5.064 Å
Cr ×4 at 0.7618 0.2500 0.0642; neighbours 4 O at 1.58–1.78 Å
O ×8 at 0.6951 0.5892 0.3844; neighbours 1 Cr at 1.58 Å
O ×4 at 0.5406 0.7500 0.8269; neighbours 2 Cr at 1.73–1.78 Å
Volume 55.8 Å³ per formula unit, formation energy -578 kJ/mol

---

### Cr2O5
Space group Pmc2_1 (No. 26), 14 atoms in the conventional cell
Cell: a = 3.142 Å, b = 6.994 Å, c = 8.209 Å
Cr ×2 at 0.0000 0.8823 0.3520; neighbours 4 O at 1.65–1.79 Å
Cr ×2 at 0.0000 0.5688 0.6579; neighbours 5 O at 1.55–1.97 Å
O ×2 at 0.5000 0.0003 0.3219; neighbours 2 Cr at 1.79 Å
O ×2 at 0.5000 0.5243 0.5670; neighbours 2 Cr at 1.77 Å
O ×2 at 0.0000 0.3418 0.3313; neighbours 1 Cr at 1.55 Å
O ×2 at 0.0000 0.2994 0.7238; neighbours 2 Cr at 1.65–1.96 Å
O ×2 at 0.0000 0.8176 0.5463; neighbours 2 Cr at 1.66–1.97 Å
Volume 90.2 Å³ per formula unit, formation energy -1073 kJ/mol

---

### Cr6O11
Space group P-1 (No. 2), 34 atoms in the conventional cell
Cell: a = 5.312 Å, b = 6.914 Å, c = 9.358 Å, α = 89.72 °, β = 81.16 °, γ = 72.13 °
Cr ×2 at 0.2714 0.6399 0.5860; neighbours 6 O at 1.88–1.92 Å
Cr ×2 at 0.2678 0.1408 0.5876; neighbours 6 O at 1.90–1.92 Å
Cr ×2 at 0.6710 0.3076 0.0603; neighbours 6 O at 1.85–2.06 Å
Cr ×2 at 0.1909 0.5686 0.2403; neighbours 6 O at 1.84–2.02 Å
Cr ×2 at 0.1867 0.0761 0.2394; neighbours 6 O at 1.86–2.01 Å
Cr ×2 at 0.3206 0.1915 0.9416; neighbours 6 O at 1.85–2.04 Å
O ×2 at 0.1574 0.2633 0.7800; neighbours 3 Cr at 1.85–1.92 Å
O ×2 at 0.8595 0.0793 0.3502; neighbours 3 Cr at 1.88–1.91 Å
O ×2 at 0.0931 0.6998 0.4245; neighbours 3 Cr at 1.87–1.92 Å
O ×2 at 0.2830 0.4556 0.0357; neighbours 4 Cr at 1.93–2.05 Å
O ×2 at 0.0250 0.1669 0.0701; neighbours 3 Cr at 1.85–1.93 Å
O ×2 at 0.3742 0.0166 0.3951; neighbours 3 Cr at 1.86–1.92 Å
O ×2 at 0.3989 0.3596 0.5262; neighbours 3 Cr at 1.90 Å
O ×2 at 0.3179 0.7938 0.1475; neighbours 4 Cr at 2.00–2.06 Å
O ×2 at 0.0626 0.3576 0.3013; neighbours 3 Cr at 1.84–1.92 Å
O ×2 at 0.5137 0.0928 0.1128; neighbours 4 Cr at 1.93–2.04 Å
O ×2 at 0.5530 0.4263 0.2489; neighbours 3 Cr at 1.88–1.91 Å
Volume 161.4 Å³ per formula unit, formation energy -3453 kJ/mol

---

### CrO2
Space group Pnma (No. 62), 24 atoms in the conventional cell
Cell: a = 8.499 Å, b = 2.928 Å, c = 10.154 Å
Cr ×4 at 0.4228 0.7500 0.1072; neighbours 6 O at 1.86–1.93 Å
Cr ×4 at 0.5641 0.2500 0.3875; neighbours 6 O at 1.85–1.93 Å
O ×4 at 0.9246 0.7500 0.0704; neighbours 3 Cr at 1.86–1.93 Å
O ×4 at 0.0190 0.7500 0.7186; neighbours 3 Cr at 1.85–1.91 Å
O ×4 at 0.6114 0.7500 0.0139; neighbours 3 Cr at 1.86–1.93 Å
O ×4 at 0.7921 0.2500 0.8597; neighbours 3 Cr at 1.86–1.93 Å
Volume 31.6 Å³ per formula unit, formation energy -558 kJ/mol